# Mixtures of solids and their lowest-energy products at 0 K (calculated, machine-learned potential)

As2O3 + 3 Ca -> 2 As + 3 CaO   -12.86 ± 0.16 eV
3 P2O5 + Gd2O3 -> 2 GdP3O9   -7.38 ± 0.4 eV
PI3 + CeI3: no products of lower energy found
ErI3 + FeI2: no products of lower energy found
Nd2Se3 + Y2Se3: no products of lower energy found
3 TlF + ScF3 -> Tl3ScF6   -0.20 ± 0.07 eV
Re2O7 + 2 Na2O -> Na3ReO5 + NaReO4   -6.24 ± 0.2 eV
IrI3 + GeI4: no products of lower energy found

SbCl3 + Ac ⟶ Sb + AcCl3   -7.44 ± 0.1 eV
SmI3 + BeI2: no products of lower energy found

ReS2 + MnS: no products of lower energy found

YI3 + Pt: no products of lower energy found

SrSe + Ir: no products of lower energy found

K2Te + Cs2Te: no products of lower energy found